# Crystal structures of KBaBiWO6 (calculated, ±6 kJ/mol)

A) F-43m, 150.6 Å³ per formula unit, relative energy 21.2 kJ/mol; a = 8.445 Å
   K: 12 O at 2.99 Å
   Ba: 12 O at 2.99 Å
   Bi: 6 O at 2.31 Å
   W: 6 O at 1.92 Å
   O: 1 W at 1.92 Å, 1 Bi at 2.31 Å, 2 K at 2.99 Å, 2 Ba at 2.99 Å

B) P-1, 154.2 Å³ per formula unit, relative energy 0.0 kJ/mol; a = 8.442 Å, b = 8.509 Å, c = 8.586 Å, α = 90.0 °, β = 90.9 °, γ = 90.8 °
   K: 11 to 12 O at 2.63–3.52 Å
   Ba: 11 to 12 O at 2.69–3.61 Å
   Bi: 6 O at 2.09–2.81 Å
   W: 6 O at 1.81–2.09 Å
   O: 1 W at 1.81–2.09 Å, 1 to 2 K at 2.63–3.52 Å, 1 Bi at 2.09–2.81 Å, 1 to 2 Ba at 2.69–3.61 Å

# Crystal structures of BiWO5 (±1.1 kcal/mol)

A) P1, 97.9 Å³ per formula unit, relative energy 3.6 kcal/mol
   Bi: 4 to 6 O at 1.99–2.86 Å
   W: 6 O at 1.69–2.37 Å
   O: 0 to 2 W at 1.69–2.37 Å, 0 to 2 Bi at 1.99–2.86 Å

B) P2_1, 99.5 Å³ per formula unit, relative energy 0.0 kcal/mol
   Bi: 4 to 6 O at 2.02–2.87 Å
   W: 6 O at 1.69–2.36 Å
   O: 0 to 2 W at 1.69–2.36 Å, 0 to 2 Bi at 2.02–2.87 Å

# Relaxed crystal structures (±5 kJ/mol per atom)

### Ca2YBiO6
Space group P4/mnc (No. 128), 20 atoms in the conventional cell
Cell: a = 5.768 Å, c = 8.394 Å
Ca ×4 at 0.0000 0.5000 0.7500; neighbours 8 O at 2.51–2.88 Å
Y ×2 at 0.0000 0.0000 0.0000; neighbours 6 O at 2.15–2.22 Å
Bi ×2 at 0.0000 0.0000 0.5000; neighbours 6 O at 2.04–2.07 Å
O ×4 at 0.0000 0.0000 0.7436; neighbours 1 Bi at 2.04 Å, 1 Y at 2.15 Å, 4 Ca at 2.88 Å
O ×8 at 0.1591 0.6789 0.5000; neighbours 1 Bi at 2.07 Å, 1 Y at 2.22 Å, 2 Ca at 2.51 Å
Volume 139.7 Å³ per formula unit, formation energy -2526 kJ/mol

### SnBi
Space group Cmce (No. 64), 16 atoms in the conventional cell
Cell: a = 11.337 Å, b = 6.401 Å, c = 6.386 Å
Sn ×8 at 0.5000 0.8302 0.8293; neighbours 5 Sn at 3.08–3.36 Å, 4 Bi at 3.27 Å
Bi ×8 at 0.6991 0.5000 0.0000; neighbours 4 Sn at 3.27 Å, 4 Bi at 3.40 Å
Volume 57.9 Å³ per formula unit, formation energy 14 kJ/mol

### Ni3Al
Space group Pm-3m (No. 221), 4 atoms in the conventional cell
Cell: a = 3.543 Å
Al ×1 at 0.0000 0.0000 0.0000; neighbours 12 Ni at 2.51 Å
Ni ×3 at 0.0000 0.5000 0.5000; neighbours 8 Ni at 2.51 Å, 4 Al at 2.51 Å
Volume 44.5 Å³ per formula unit, formation energy -164 kJ/mol

### Fe4CoB2Si
Space group I4/mcm (No. 140), 32 atoms in the conventional cell
Cell: a = 5.497 Å, c = 10.223 Å
Fe ×16 at 0.6658 0.1658 0.3615; neighbours 3 B at 2.14–2.18 Å, 2 Si at 2.35 Å, 2 Co at 2.49 Å, 9 Fe at 2.58–2.92 Å
Co ×4 at 0.5000 0.5000 0.0000; neighbours 4 B at 2.18 Å, 8 Fe at 2.49 Å, 2 Si at 2.56 Å
Si ×4 at 0.0000 0.0000 0.2500; neighbours 8 Fe at 2.35 Å, 2 Co at 2.56 Å
B ×8 at 0.8782 0.3782 0.5000; neighbours 1 B at 1.89 Å, 6 Fe at 2.14–2.18 Å, 2 Co at 2.18 Å
Volume 77.2 Å³ per formula unit, formation energy -196 kJ/mol

# Relaxed crystal structures (±0.07 eV per atom)

### SrCaYBiO6
Space group P1 (No. 1), 40 atoms in the conventional cell
Cell: a = 8.258 Å, b = 8.264 Å, c = 8.318 Å, α = 90.21 °, β = 90.12 °, γ = 90.15 °
Sr ×1 at 0.5241 0.9984 0.5065
Sr ×1 at 0.9807 0.5001 0.9991
Sr ×1 at 0.5129 0.0008 0.9956
Sr ×1 at 0.0190 0.9994 0.5097
Ca ×1 at 0.9835 0.4985 0.4946
Ca ×1 at 0.4748 0.4998 0.0342
Ca ×1 at 0.0486 0.0003 0.9949
Ca ×1 at 0.4497 0.5003 0.4979
Y ×1 at 0.2535 0.2539 0.7517
Y ×1 at 0.7497 0.7450 0.7497
Y ×1 at 0.2448 0.7519 0.2527
Y ×1 at 0.7497 0.2496 0.2489
Bi ×1 at 0.7487 0.7475 0.2482
Bi ×1 at 0.2461 0.2501 0.2521
Bi ×1 at 0.7517 0.2537 0.7480
Bi ×1 at 0.2522 0.7478 0.7520
O ×1 at 0.2792 0.9921 0.6981
O ×1 at 0.6992 0.0085 0.7683
O ×1 at 0.2793 0.0106 0.3176
O ×1 at 0.6824 0.9894 0.2339
O ×1 at 0.9928 0.2039 0.8071
O ×1 at 0.0076 0.1989 0.1983
O ×1 at 0.0106 0.7950 0.7985
O ×1 at 0.9875 0.8017 0.1882
O ×1 at 0.2950 0.1987 0.0106
O ×1 at 0.2957 0.8028 0.9947
O ×1 at 0.6889 0.2980 0.9874
O ×1 at 0.6894 0.7014 0.0076
O ×1 at 0.2415 0.5097 0.8231
O ×1 at 0.8260 0.4913 0.7224
O ×1 at 0.2185 0.4922 0.1921
O ×1 at 0.8217 0.5078 0.2701
O ×1 at 0.5119 0.2895 0.6782
O ×1 at 0.4885 0.3077 0.2885
O ×1 at 0.4909 0.7152 0.6848
O ×1 at 0.5060 0.6884 0.2951
O ×1 at 0.1962 0.3102 0.4928
O ×1 at 0.1929 0.6908 0.5112
O ×1 at 0.8072 0.2162 0.5065
O ×1 at 0.8013 0.7831 0.4893
Volume 141.9 Å³ per formula unit, formation energy -27.09 eV per formula unit

### KThSb2Se6
Space group P2_1/c (No. 14), 40 atoms in the conventional cell
Cell: a = 4.273 Å, b = 15.048 Å, c = 16.852 Å, β = 92.21 °
K ×4 at 0.7699 0.2866 0.1736
Th ×4 at 0.1947 0.8712 0.5912
Sb ×4 at 0.7739 0.8728 0.0254
Sb ×4 at 0.7467 0.9741 0.7978
Se ×4 at 0.8412 0.5305 0.8012
Se ×4 at 0.7789 0.1730 0.8730
Se ×4 at 0.1744 0.9155 0.9077
Se ×4 at 0.7069 0.7944 0.4823
Se ×4 at 0.6773 0.0139 0.5593
Se ×4 at 0.2932 0.1728 0.2873
Volume 270.7 Å³ per formula unit, formation energy -10.39 eV per formula unit

### Na2TeO4
Space group Pbcn (No. 60), 28 atoms in the conventional cell
Cell: a = 5.712 Å, b = 12.137 Å, c = 5.171 Å
Na ×4 at 0.5000 0.6404 0.7500
Na ×4 at 0.5000 0.2255 0.7500
Te ×4 at 0.5000 0.9285 0.7500
O ×8 at 0.7971 0.6735 0.1122
O ×8 at 0.8219 0.4500 0.0716
Volume 89.6 Å³ per formula unit, formation energy -11.41 eV per formula unit

### UCu5Al7
Space group Imm2 (No. 44), 26 atoms in the conventional cell
Cell: a = 5.072 Å, b = 8.745 Å, c = 8.669 Å
U ×2 at 0.5000 0.0000 0.4988
Al ×2 at 0.5000 0.0000 0.1505
Al ×2 at 0.5000 0.0000 0.8444
Al ×4 at 0.0000 0.1530 0.9926
Al ×2 at 0.0000 0.0000 0.2758
Al ×4 at 0.5000 0.7077 0.0067
Cu ×8 at 0.7518 0.2484 0.2511
Cu ×2 at 0.0000 0.0000 0.7276
Volume 192.3 Å³ per formula unit, formation energy -3.68 eV per formula unit

### Mg6CrMo
Space group Amm2 (No. 38), 16 atoms in the conventional cell
Cell: a = 4.886 Å, b = 5.914 Å, c = 10.783 Å
Mg ×4 at 0.5000 0.2504 0.4222
Mg ×4 at 0.0000 0.7426 0.0856
Mg ×2 at 0.0000 0.0000 0.3203
Mg ×2 at 0.0000 0.5000 0.3213
Cr ×2 at 0.5000 0.0000 0.1684
Mo ×2 at 0.5000 0.5000 0.1743
Volume 155.8 Å³ per formula unit, formation energy 2.70 eV per formula unit

### Ti2O
Space group P-3m1 (No. 164), 3 atoms in the conventional cell
Cell: a = 2.947 Å, c = 4.818 Å
Ti ×2 at 0.3333 0.6667 0.7308
O ×1 at 0.0000 0.0000 0.0000
Volume 36.2 Å³ per formula unit, formation energy -5.91 eV per formula unit

# Crystal structures of Y5Bi3 (±7 meV/atom)

A) Pnma, 227.6 Å³ per formula unit, relative energy 0 meV/atom
   Y: 6 Bi at 3.08–3.38 Å, 12 Y at 3.47–4.71 Å
   Y: 5 Bi at 3.08–3.32 Å, 12 Y at 3.48–4.71 Å
   Y: 5 Bi at 3.05–3.47 Å, 10 Y at 3.35–4.66 Å
   Y: 5 Bi at 3.14–3.21 Å, 10 Y at 3.35–4.72 Å
   Bi: 8 Y at 3.05–3.36 Å
   Bi: 9 Y at 3.17–3.47 Å
B) Pnma, 228.5 Å³ per formula unit, relative energy 8 meV/atom
   Y: 5 Bi at 3.03–3.55 Å, 10 Y at 3.35–4.55 Å
   Y: 6 Bi at 3.08–3.49 Å, 12 Y at 3.53–4.69 Å
   Y: 5 Bi at 3.11–3.19 Å, 10 Y at 3.35–4.70 Å
   Y: 5 Bi at 3.03–3.33 Å, 12 Y at 3.46–4.69 Å
   Bi: 8 Y at 3.03–3.49 Å
   Bi: 9 Y at 3.17–3.55 Å

# Crystal structures of Y3Bi (±3 kJ/mol)

1) Pm-3m, 112.4 Å³ per formula unit, energy above the lowest 0.4 kJ/mol; a = 4.826 Å
   Y (0.000, 0.500, 0.500): 8 Y at 3.41 Å, 4 Bi at 3.41 Å
   Bi (0.000, 0.000, 0.000): 12 Y at 3.41 Å
2) P6_3/mmc, 113.4 Å³ per formula unit, energy above the lowest 0.0 kJ/mol; a = 6.864 Å, c = 5.561 Å
   Y (0.337, 0.169, 0.750): 8 Y at 3.39–3.47 Å, 4 Bi at 3.40–3.43 Å
   Bi (0.667, 0.333, 0.250): 12 Y at 3.40–3.43 Å